# Crystal structure (calculated, from a machine-learned potential, ±1.2 kcal/mol per atom)

### Mg2Si3
Space group Cm (No. 8), 40 atoms in the conventional cell
Cell: a = 11.638 Å, b = 3.541 Å, c = 17.670 Å, β = 94.08 °
Mg ×2 at 0.0837 0.0000 0.7979; neighbours 5 Si at 2.81–2.87 Å, 4 Mg at 3.23–3.49 Å
Mg ×2 at 0.0177 0.0000 0.2100; neighbours 8 Si at 2.69–2.97 Å, 3 Mg at 3.02–3.19 Å
Mg ×2 at 0.4848 0.0000 0.9509; neighbours 4 Si at 2.68–2.86 Å, 4 Mg at 3.13–3.49 Å
Mg ×2 at 0.1381 0.0000 0.0641; neighbours 6 Si at 2.73–2.86 Å, 3 Mg at 3.02–3.13 Å
Mg ×2 at 0.3407 0.0000 0.2963; neighbours 8 Si at 2.68–2.99 Å, 3 Mg at 3.03–3.19 Å
Mg ×2 at 0.2400 0.5000 0.6922; neighbours 8 Si at 2.63–3.15 Å, 3 Mg at 2.98–3.23 Å
Mg ×2 at 0.2169 0.0000 0.4415; neighbours 6 Si at 2.74–2.86 Å, 3 Mg at 3.03–3.09 Å
Mg ×2 at 0.3678 0.5000 0.5517; neighbours 6 Si at 2.73–2.88 Å, 3 Mg at 2.98–3.09 Å
Si ×2 at 0.2306 0.5000 0.9678; neighbours 2 Si at 2.31–2.40 Å, 3 Mg at 2.73–2.86 Å
Si ×2 at 0.3973 0.5000 0.0559; neighbours 3 Si at 2.40–2.45 Å, 4 Mg at 2.80–2.97 Å
Si ×2 at 0.2682 0.5000 0.8413; neighbours 3 Si at 2.31–2.37 Å, 3 Mg at 2.63–2.85 Å
Si ×2 at 0.3518 0.0000 0.1451; neighbours 4 Si at 2.45–2.60 Å, 4 Mg at 2.68–2.80 Å
Si ×2 at 0.1530 0.5000 0.3182; neighbours 3 Si at 2.45–2.61 Å, 6 Mg at 2.86–2.97 Å
Si ×2 at 0.4325 0.0000 0.6765; neighbours 3 Si at 2.41–2.53 Å, 4 Mg at 2.88 Å
Si ×2 at 0.4634 0.0000 0.4496; neighbours 3 Si at 2.43 Å, 4 Mg at 2.81–2.97 Å
Si ×2 at 0.1239 0.5000 0.5466; neighbours 3 Si at 2.44–2.50 Å, 4 Mg at 2.82–2.84 Å
Si ×2 at 0.0063 0.0000 0.3615; neighbours 4 Si at 2.43–2.61 Å, 4 Mg at 2.69–2.80 Å
Si ×2 at 0.0721 0.0000 0.6383; neighbours 4 Si at 2.50–2.53 Å, 4 Mg at 2.73–2.81 Å
Si ×2 at 0.3908 0.0000 0.8081; neighbours 3 Si at 2.37–2.41 Å, 5 Mg at 2.68–3.15 Å
Si ×2 at 0.2056 0.5000 0.1864; neighbours 3 Si at 2.45–2.60 Å, 6 Mg at 2.86–2.99 Å
Volume 90.8 Å³ per formula unit, formation energy 15 kcal/mol